# Crystal structures (calculated, ±1.5 kcal/mol per atom)

LiFe8O8F8
Space group P1 (No. 1), 25 atoms in the conventional cell
Cell: a = 4.705 Å, b = 4.754 Å, c = 11.941 Å, α = 90.61 °, β = 90.23 °, γ = 90.05 °
Li ×1 at 0.0186 0.5009 0.0874; neighbours 2 F at 1.77–1.89 Å, 2 O at 1.86–1.90 Å
Fe ×1 at 0.0398 0.9699 0.9916; neighbours 3 O at 1.87–1.94 Å, 3 F at 2.01–2.18 Å
Fe ×1 at 0.9530 0.0310 0.2536; neighbours 3 O at 1.85–1.93 Å, 3 F at 2.01–2.18 Å
Fe ×1 at 0.0608 0.9741 0.4991; neighbours 3 O at 1.87–1.90 Å, 3 F at 2.09–2.24 Å
Fe ×1 at 0.9813 0.0601 0.7460; neighbours 3 O at 1.88–1.92 Å, 3 F at 2.07–2.24 Å
Fe ×1 at 0.5296 0.5495 0.1294; neighbours 3 O at 1.96–2.01 Å, 3 F at 2.06–2.21 Å
Fe ×1 at 0.4777 0.4754 0.6235; neighbours 3 O at 1.91–1.93 Å, 3 F at 2.03–2.18 Å
Fe ×1 at 0.4727 0.4725 0.8728; neighbours 3 O at 1.89–1.93 Å, 3 F at 2.03–2.19 Å
Fe ×1 at 0.4674 0.4608 0.3742; neighbours 3 O at 1.88–1.93 Å, 3 F at 2.03–2.21 Å
O ×1 at 0.1931 0.1735 0.3725; neighbours 3 Fe at 1.88–1.93 Å
O ×1 at 0.1973 0.1858 0.6237; neighbours 3 Fe at 1.88–1.91 Å
O ×1 at 0.1985 0.1829 0.8737; neighbours 3 Fe at 1.89–1.92 Å
O ×1 at 0.6982 0.3280 0.2520; neighbours 3 Fe at 1.85–1.98 Å
O ×1 at 0.6861 0.3249 0.7492; neighbours 3 Fe at 1.88–1.93 Å
O ×1 at 0.2991 0.6726 0.9965; neighbours 3 Fe at 1.87–2.01 Å, 1 Li at 1.90 Å
O ×1 at 0.3131 0.6701 0.4996; neighbours 3 Fe at 1.87–1.93 Å
O ×1 at 0.8288 0.8358 0.1193; neighbours 1 Li at 1.86 Å, 3 Fe at 1.93–1.96 Å
F ×1 at 0.2190 0.2003 0.1245; neighbours 1 Li at 1.77 Å, 3 Fe at 2.09–2.21 Å
F ×1 at 0.7407 0.3210 0.9971; neighbours 1 Li at 1.89 Å, 3 Fe at 2.08–2.18 Å
F ×1 at 0.7041 0.2869 0.4996; neighbours 3 Fe at 2.03–2.24 Å
F ×1 at 0.2692 0.6954 0.2557; neighbours 3 Fe at 2.03–2.18 Å
F ×1 at 0.2804 0.6943 0.7491; neighbours 3 Fe at 2.03–2.24 Å
F ×1 at 0.7860 0.8035 0.3780; neighbours 3 Fe at 2.01–2.21 Å
F ×1 at 0.7991 0.8049 0.6240; neighbours 3 Fe at 2.07–2.18 Å
F ×1 at 0.7866 0.8120 0.8705; neighbours 3 Fe at 2.01–2.19 Å
Volume 267.1 Å³ per formula unit, formation energy −1195 kcal/mol

---

Mn6O5F7
Space group P1 (No. 1), 36 atoms in the conventional cell
Cell: a = 4.637 Å, b = 5.584 Å, c = 15.283 Å, α = 90.18 °, β = 93.02 °, γ = 92.30 °
Mn ×1 at 0.9914 0.8595 0.5913; neighbours 3 O at 1.85–2.00 Å, 3 F at 2.04–2.19 Å
Mn ×1 at 0.0213 0.1467 0.7577; neighbours 2 O at 1.82–1.89 Å, 4 F at 1.94–2.08 Å
Mn ×1 at 0.0276 0.8024 0.9146; neighbours 3 O at 2.07–2.16 Å, 3 F at 2.09–2.41 Å
Mn ×1 at 0.0680 0.8387 0.2528; neighbours 3 O at 1.82–2.09 Å, 3 F at 1.99–2.45 Å
Mn ×1 at 0.0344 0.1765 0.4184; neighbours 3 O at 2.05–2.12 Å, 3 F at 2.12–2.27 Å
Mn ×1 at 0.0047 0.1536 0.0850; neighbours 5 F at 2.00–2.14 Å, 1 O at 2.11 Å
Mn ×1 at 0.4792 0.6631 0.4108; neighbours 2 O at 1.84–1.87 Å, 4 F at 1.96–2.23 Å
Mn ×1 at 0.5176 0.6318 0.0808; neighbours 2 O at 1.84–1.95 Å, 4 F at 1.96–2.09 Å
Mn ×1 at 0.4844 0.6634 0.7444; neighbours 3 O at 1.85–2.01 Å, 3 F at 1.91–2.23 Å
Mn ×1 at 0.4983 0.3538 0.9095; neighbours 3 O at 1.88–1.95 Å, 3 F at 1.98–2.14 Å
Mn ×1 at 0.4813 0.3576 0.5846; neighbours 2 O at 1.87–1.94 Å, 4 F at 1.99–2.08 Å
Mn ×1 at 0.4772 0.3549 0.2496; neighbours 3 O at 1.79–1.82 Å, 3 F at 1.95–2.05 Å
O ×1 at 0.1940 0.8962 0.6983; neighbours 3 Mn at 1.85–2.01 Å
O ×1 at 0.2417 0.8871 0.3614; neighbours 3 Mn at 1.82–2.12 Å
O ×1 at 0.2385 0.1146 0.8591; neighbours 3 Mn at 1.82–2.16 Å
O ×1 at 0.2247 0.1135 0.5401; neighbours 3 Mn at 1.87–2.05 Å
O ×1 at 0.2468 0.1144 0.2047; neighbours 3 Mn at 1.79–2.11 Å
O ×1 at 0.3054 0.5949 0.8476; neighbours 3 Mn at 1.85–2.07 Å
O ×1 at 0.2878 0.4133 0.3472; neighbours 3 Mn at 1.81–2.08 Å
O ×1 at 0.3049 0.5922 0.1867; neighbours 3 Mn at 1.82–2.09 Å
O ×1 at 0.7177 0.5954 0.9813; neighbours 3 Mn at 1.84–2.11 Å
O ×1 at 0.6889 0.6350 0.6366; neighbours 3 Mn at 1.94–2.00 Å
F ×1 at 0.2528 0.8842 0.0340; neighbours 3 Mn at 2.01–2.10 Å
F ×1 at 0.2450 0.4003 0.6879; neighbours 3 Mn at 1.97–2.06 Å
F ×1 at 0.2275 0.5994 0.5205; neighbours 3 Mn at 2.05–2.17 Å
F ×1 at 0.2507 0.3931 0.0220; neighbours 3 Mn at 1.96–2.13 Å
F ×1 at 0.7671 0.3829 0.8005; neighbours 3 Mn at 1.94–2.23 Å
F ×1 at 0.7001 0.4063 0.4705; neighbours 3 Mn at 1.99–2.23 Å
F ×1 at 0.7147 0.3504 0.1477; neighbours 3 Mn at 1.95–2.09 Å
F ×1 at 0.7641 0.6166 0.2991; neighbours 3 Mn at 2.00–2.23 Å
F ×1 at 0.7486 0.8812 0.8073; neighbours 3 Mn at 1.91–2.09 Å
F ×1 at 0.7499 0.8850 0.4764; neighbours 3 Mn at 1.96–2.27 Å
F ×1 at 0.7492 0.1423 0.6504; neighbours 3 Mn at 2.00–2.19 Å
F ×1 at 0.7404 0.1147 0.9696; neighbours 3 Mn at 1.98–2.41 Å
F ×1 at 0.8072 0.8483 0.1451; neighbours 3 Mn at 1.99–2.14 Å
F ×1 at 0.7467 0.1368 0.3062; neighbours 3 Mn at 1.95–2.45 Å
Volume 197.4 Å³ per formula unit, formation energy −993 kcal/mol

---

TbFe4Al9Si6
Space group P4_2/nmc (No. 137), 80 atoms in the conventional cell, origin choice 2
Cell: a = 8.630 Å, c = 15.156 Å
Tb ×4 at 0.2500 0.2500 0.8358; neighbours 8 Al at 2.99–3.08 Å, 6 Si at 2.99–3.19 Å, 6 Fe at 3.15–3.32 Å
Al ×8 at 0.5681 0.7500 0.8390; neighbours 3 Fe at 2.46–2.59 Å, 5 Si at 2.60–2.79 Å, 2 Al at 2.64 Å, 1 Tb at 3.08 Å
Al ×4 at 0.7500 0.2500 0.0224; neighbours 2 Fe at 2.42 Å, 6 Al at 2.88–2.89 Å
Al ×8 at 0.7500 0.4051 0.6469; neighbours 3 Fe at 2.47–2.83 Å, 3 Si at 2.65–2.69 Å, 4 Al at 2.68–2.89 Å, 1 Tb at 2.99 Å
Al ×16 at 0.9516 0.0049 0.0808; neighbours 3 Fe at 2.53–2.59 Å, 3 Si at 2.56–2.84 Å, 4 Al at 2.59–2.88 Å, 1 Tb at 3.08 Å
Fe ×8 at 0.5046 0.4954 0.2500; neighbours 4 Si at 2.39–2.41 Å, 6 Al at 2.59–2.83 Å, 2 Tb at 3.32 Å
Fe ×8 at 0.0278 0.2500 0.0005; neighbours 2 Si at 2.31 Å, 7 Al at 2.42–2.53 Å, 1 Tb at 3.15 Å
Si ×8 at 0.5930 0.2500 0.3060; neighbours 2 Fe at 2.41 Å, 3 Al at 2.56–2.60 Å, 2 Si at 2.56 Å, 1 Tb at 2.99 Å
Si ×8 at 0.7500 0.9901 0.8113; neighbours 2 Fe at 2.39 Å, 1 Si at 2.55 Å, 5 Al at 2.63–2.69 Å, 1 Tb at 3.04 Å
Si ×8 at 0.8889 0.7500 0.4693; neighbours 2 Fe at 2.31 Å, 2 Si at 2.40–2.55 Å, 6 Al at 2.62–2.84 Å, 1 Tb at 3.19 Å
Volume 282.2 Å³ per formula unit, formation energy −158 kcal/mol

---

TmMn2Si2
Space group I4/mmm (No. 139), 10 atoms in the conventional cell
Cell: a = 3.864 Å, c = 10.366 Å
Tm ×2 at 0.5000 0.5000 0.5000; neighbours 8 Si at 2.98 Å, 8 Mn at 3.23 Å, 4 Tm at 3.86 Å
Mn ×4 at 0.0000 0.5000 0.2500; neighbours 4 Si at 2.38 Å, 4 Mn at 2.73 Å, 4 Tm at 3.23 Å
Si ×4 at 0.0000 0.0000 0.3841; neighbours 4 Mn at 2.38 Å, 1 Si at 2.40 Å, 4 Tm at 2.98 Å
Volume 77.4 Å³ per formula unit, formation energy −74 kcal/mol

---

LiCrP4O12
Space group P2_1 (No. 4), 36 atoms in the conventional cell
Cell: a = 6.737 Å, b = 8.472 Å, c = 7.013 Å, β = 97.55 °
Li ×2 at 0.2032 0.2023 0.3342; neighbours 4 O at 1.81–2.19 Å
Cr ×2 at 0.2361 0.9360 0.7503; neighbours 6 O at 1.92–2.02 Å
P ×2 at 0.5462 0.3862 0.6036; neighbours 4 O at 1.45–1.62 Å
P ×2 at 0.4319 0.5948 0.9343; neighbours 4 O at 1.49–1.59 Å
P ×2 at 0.0746 0.7331 0.3862; neighbours 4 O at 1.48–1.59 Å
P ×2 at 0.0811 0.3876 0.9662; neighbours 4 O at 1.46–1.60 Å
O ×2 at 0.4910 0.9635 0.1995; neighbours 2 P at 1.58 Å
O ×2 at 0.5623 0.5829 0.1225; neighbours 1 P at 1.49 Å, 1 Cr at 1.97 Å
O ×2 at 0.3316 0.9995 0.4999; neighbours 1 P at 1.51 Å, 1 Cr at 2.02 Å, 1 Li at 2.19 Å
O ×2 at 0.4113 0.7495 0.8332; neighbours 1 P at 1.49 Å, 1 Cr at 2.01 Å
O ×2 at 0.2962 0.7456 0.3325; neighbours 2 P at 1.59–1.62 Å
O ×2 at 0.3591 0.3257 0.5040; neighbours 1 P at 1.45 Å, 1 Li at 1.81 Å
O ×2 at 0.2111 0.5440 0.9657; neighbours 2 P at 1.59 Å
O ×2 at 0.1855 0.2585 0.0751; neighbours 1 P at 1.46 Å, 1 Li at 1.87 Å
O ×2 at 0.0694 0.7725 0.5947; neighbours 1 P at 1.50 Å, 1 Cr at 2.01 Å, 1 Li at 2.05 Å
O ×2 at 0.9517 0.8636 0.2624; neighbours 2 P at 1.57–1.60 Å
O ×2 at 0.1241 0.9260 0.9884; neighbours 1 P at 1.49 Å, 1 Cr at 1.92 Å
O ×2 at 0.9945 0.5755 0.3285; neighbours 1 P at 1.48 Å, 1 Cr at 1.97 Å
Volume 198.4 Å³ per formula unit, formation energy −1009 kcal/mol

---

Ac3Y
Space group P6_3/mmc (No. 194), 8 atoms in the conventional cell
Cell: a = 7.822 Å, c = 6.225 Å
Ac ×6 at 0.3396 0.1698 0.7500; neighbours 4 Y at 3.82–3.91 Å, 8 Ac at 3.84–3.98 Å
Y ×2 at 0.6667 0.3333 0.2500; neighbours 12 Ac at 3.82–3.91 Å
Volume 164.9 Å³ per formula unit, formation energy 4 kcal/mol